Relaxed crystal structure (computed, from a machine-learned potential, ±5 kJ/mol per atom)

### Nb2Fe
Space group Fd-3m (No. 227), 24 atoms in the conventional cell, origin choice 2
Cell: a = 7.454 Å
Nb ×16 at 0.2500 0.7500 0.5000
Fe ×8 at 0.6250 0.6250 0.6250
Volume 51.8 Å³ per formula unit, formation energy 162 kJ/mol
Same arrangement of atoms: DyCo2, SmRu2, DyAl2, NdCo2